# Crystal structures (computed, ±0.05 eV/atom)

### Nd2Sn3
Space group P-1 (No. 2), 20 atoms in the conventional cell
Cell: a = 6.341 Å, b = 8.375 Å, c = 11.020 Å, α = 107.08 °, β = 96.96 °, γ = 100.01 °
Nd ×2 at 0.0436 0.7493 0.9457; neighbours 10 Sn at 3.19–3.70 Å, 9 Nd at 4.05–4.78 Å
Nd ×2 at 0.4399 0.5714 0.6625; neighbours 9 Sn at 3.16–3.52 Å, 8 Nd at 3.65–4.81 Å
Nd ×2 at 0.6689 0.9676 0.2547; neighbours 9 Sn at 3.18–3.74 Å, 8 Nd at 3.90–4.81 Å
Nd ×2 at 0.8700 0.2454 0.6158; neighbours 8 Sn at 3.09–3.54 Å, 9 Nd at 3.90–4.83 Å
Sn ×2 at 0.5631 0.8319 0.9473; neighbours 2 Sn at 2.98–3.00 Å, 6 Nd at 3.16–3.70 Å
Sn ×2 at 0.6481 0.8323 0.4996; neighbours 2 Sn at 2.92–3.09 Å, 7 Nd at 3.23–3.74 Å
Sn ×2 at 0.6753 0.4012 0.8607; neighbours 3 Sn at 2.89–3.45 Å, 5 Nd at 3.13–3.29 Å
Sn ×2 at 0.7790 0.5938 0.1366; neighbours 3 Sn at 2.89–3.45 Å, 5 Nd at 3.09–3.26 Å
Sn ×2 at 0.0490 0.3535 0.3794; neighbours 3 Sn at 3.01–3.25 Å, 7 Nd at 3.26–3.52 Å
Sn ×2 at 0.1754 0.0363 0.2238; neighbours 3 Sn at 2.92–3.01 Å, 6 Nd at 3.20–3.52 Å
Volume 135.4 Å³ per formula unit, formation energy -0.851 eV/atom

### Nd11Sn10
Space group I4/mmm (No. 139), 84 atoms in the conventional cell
Cell: a = 11.811 Å, c = 17.395 Å
Nd ×16 at 0.7510 0.5000 0.3112; neighbours 7 Sn at 3.13–3.53 Å, 10 Nd at 3.74–4.67 Å
Nd ×8 at 0.6798 0.6798 0.5000; neighbours 7 Sn at 3.02–3.61 Å, 10 Nd at 4.00–4.25 Å
Nd ×4 at 0.5000 0.5000 0.1652; neighbours 9 Sn at 3.49–3.93 Å, 8 Nd at 3.90–4.00 Å
Nd ×16 at 0.8259 0.5000 0.1024; neighbours 7 Sn at 3.11–3.31 Å, 8 Nd at 3.56–4.18 Å
Sn ×8 at 0.0000 0.3613 0.0000; neighbours 8 Nd at 3.02–3.53 Å, 1 Sn at 3.28 Å
Sn ×4 at 0.5000 0.5000 0.3911; neighbours 9 Nd at 3.27–3.93 Å
Sn ×8 at 0.3746 0.3746 0.0000; neighbours 4 Sn at 2.96–3.39 Å, 7 Nd at 3.25–3.56 Å
Sn ×4 at 0.0000 0.5000 0.2500; neighbours 8 Nd at 3.13–3.29 Å
Sn ×16 at 0.7085 0.7085 0.1776; neighbours 2 Sn at 2.88–3.39 Å, 8 Nd at 3.11–3.61 Å
Volume 606.6 Å³ per formula unit, formation energy -0.923 eV/atom

### Nd5Sn4
Space group Pnma (No. 62), 36 atoms in the conventional cell
Cell: a = 8.067 Å, b = 15.781 Å, c = 8.371 Å
Nd ×8 at 0.9966 0.0948 0.1820; neighbours 7 Sn at 3.26–3.59 Å, 11 Nd at 3.87–4.90 Å
Nd ×8 at 0.3382 0.3760 0.8309; neighbours 6 Sn at 3.09–3.31 Å, 10 Nd at 3.60–4.50 Å
Nd ×4 at 0.1664 0.2500 0.4996; neighbours 6 Sn at 3.12–3.45 Å, 8 Nd at 3.60–3.92 Å
Sn ×8 at 0.8218 0.9599 0.4644; neighbours 8 Nd at 3.09–3.59 Å, 1 Sn at 3.20 Å
Sn ×4 at 0.7047 0.7500 0.8564; neighbours 1 Sn at 2.96 Å, 8 Nd at 3.16–3.45 Å
Sn ×4 at 0.5370 0.2500 0.6071; neighbours 1 Sn at 2.96 Å, 8 Nd at 3.12–3.46 Å
Volume 266.4 Å³ per formula unit, formation energy -0.925 eV/atom

### Nd14Zn43Sn3
Space group Pm (No. 6), 60 atoms in the conventional cell
Cell: a = 15.392 Å, b = 4.427 Å, c = 17.120 Å, β = 90.10 °
Nd ×1 at 0.3336 0.5000 0.6819; neighbours 14 Zn at 3.10–3.34 Å, 5 Nd at 4.00–4.43 Å
Nd ×1 at 0.6685 0.5000 0.3191; neighbours 12 Zn at 3.10–3.41 Å, 2 Sn at 3.28 Å, 5 Nd at 3.99–4.43 Å
Nd ×1 at 0.8308 0.5000 0.8177; neighbours 12 Zn at 3.11–3.40 Å, 2 Sn at 3.29 Å, 5 Nd at 4.00–4.43 Å
Nd ×1 at 0.1683 0.5000 0.1825; neighbours 12 Zn at 3.09–3.39 Å, 2 Sn at 3.28 Å, 5 Nd at 3.99–4.43 Å
Nd ×1 at 0.0858 0.5000 0.7546; neighbours 13 Zn at 3.08–3.57 Å, 2 Sn at 3.26 Å, 5 Nd at 4.01–4.43 Å
Nd ×1 at 0.9145 0.5000 0.2455; neighbours 13 Zn at 3.08–3.58 Å, 2 Sn at 3.26 Å, 5 Nd at 3.99–4.43 Å
Nd ×1 at 0.5851 0.5000 0.7416; neighbours 15 Zn at 3.06–3.61 Å, 5 Nd at 4.00–4.43 Å
Nd ×1 at 0.4145 0.5000 0.2549; neighbours 13 Zn at 3.08–3.57 Å, 2 Sn at 3.25 Å, 5 Nd at 3.99–4.43 Å
Nd ×1 at 0.3382 0.0000 0.9545; neighbours 17 Zn at 3.09–3.41 Å, 2 Nd at 4.43 Å
Nd ×1 at 0.6614 0.0000 0.0444; neighbours 17 Zn at 3.07–3.42 Å, 2 Nd at 4.43 Å
Nd ×1 at 0.8367 0.0000 0.5453; neighbours 17 Zn at 3.08–3.45 Å, 2 Nd at 4.43 Å
Nd ×1 at 0.1624 0.0000 0.4555; neighbours 17 Zn at 3.07–3.42 Å, 2 Nd at 4.43 Å
Nd ×1 at 0.5005 0.5000 0.5006; neighbours 12 Zn at 3.10–3.57 Å, 2 Sn at 3.29 Å, 6 Nd at 4.03–4.43 Å
Nd ×1 at 0.9997 0.5000 0.0000; neighbours 10 Zn at 3.12–3.57 Å, 4 Sn at 3.29 Å, 6 Nd at 4.06–4.43 Å
Zn ×1 at 0.1965 0.0000 0.6414; neighbours 5 Zn at 2.50–2.78 Å, 5 Nd at 3.13–3.40 Å
Zn ×1 at 0.8050 0.0000 0.3586; neighbours 5 Zn at 2.50–2.75 Å, 5 Nd at 3.12–3.39 Å
Zn ×1 at 0.6947 0.0000 0.8578; neighbours 5 Zn at 2.51–2.73 Å, 5 Nd at 3.12–3.42 Å
Zn ×1 at 0.3046 0.0000 0.1420; neighbours 5 Zn at 2.51–2.72 Å, 5 Nd at 3.13–3.39 Å
Zn ×1 at 0.1459 0.0000 0.9024; neighbours 6 Zn at 2.57–2.88 Å, 1 Sn at 2.63 Å, 5 Nd at 3.09–3.57 Å
Zn ×1 at 0.8536 0.0000 0.0975; neighbours 6 Zn at 2.57–2.88 Å, 1 Sn at 2.63 Å, 5 Nd at 3.09–3.57 Å
Zn ×1 at 0.6368 0.0000 0.5993; neighbours 7 Zn at 2.51–2.96 Å, 5 Nd at 3.21–3.48 Å
Zn ×1 at 0.3540 0.0000 0.4034; neighbours 6 Zn at 2.57–2.86 Å, 1 Sn at 2.63 Å, 5 Nd at 3.08–3.57 Å
Zn ×1 at 0.4268 0.0000 0.7823; neighbours 5 Zn at 2.55–2.80 Å, 5 Nd at 3.15–3.37 Å
Zn ×1 at 0.5780 0.0000 0.2127; neighbours 4 Zn at 2.54–2.74 Å, 1 Sn at 2.67 Å, 5 Nd at 3.16–3.43 Å
Zn ×1 at 0.9219 0.0000 0.7123; neighbours 4 Zn at 2.54–2.76 Å, 1 Sn at 2.67 Å, 5 Nd at 3.14–3.43 Å
Zn ×1 at 0.0774 0.0000 0.2877; neighbours 4 Zn at 2.54–2.75 Å, 1 Sn at 2.67 Å, 5 Nd at 3.15–3.42 Å
Zn ×1 at 0.2451 0.0000 0.7810; neighbours 5 Zn at 2.50–2.80 Å, 5 Nd at 3.10–3.33 Å
Zn ×1 at 0.7557 0.0000 0.2192; neighbours 5 Zn at 2.50–2.74 Å, 5 Nd at 3.10–3.33 Å
Zn ×1 at 0.7426 0.0000 0.7180; neighbours 5 Zn at 2.51–2.76 Å, 5 Nd at 3.11–3.31 Å
Zn ×1 at 0.2558 0.0000 0.2815; neighbours 5 Zn at 2.51–2.75 Å, 5 Nd at 3.09–3.33 Å
Zn ×1 at 0.3484 0.0000 0.5540; neighbours 5 Zn at 2.52–2.78 Å, 5 Nd at 3.12–3.35 Å
Zn ×1 at 0.6580 0.0000 0.4496; neighbours 4 Zn at 2.51–2.75 Å, 1 Sn at 2.66 Å, 5 Nd at 3.15–3.40 Å
Zn ×1 at 0.8409 0.0000 0.9480; neighbours 4 Zn at 2.52–2.73 Å, 1 Sn at 2.66 Å, 5 Nd at 3.15–3.41 Å
Zn ×1 at 0.1587 0.0000 0.0520; neighbours 4 Zn at 2.52–2.72 Å, 1 Sn at 2.66 Å, 5 Nd at 3.15–3.42 Å
Zn ×1 at 0.4277 0.5000 0.8579; neighbours 6 Zn at 2.56–2.84 Å, 4 Nd at 3.09–3.34 Å
Zn ×1 at 0.5721 0.5000 0.1395; neighbours 6 Zn at 2.54–2.84 Å, 4 Nd at 3.07–3.41 Å
Zn ×1 at 0.9281 0.5000 0.6393; neighbours 6 Zn at 2.54–2.84 Å, 4 Nd at 3.08–3.40 Å
Zn ×1 at 0.0730 0.5000 0.3606; neighbours 6 Zn at 2.54–2.85 Å, 4 Nd at 3.07–3.39 Å
Zn ×1 at 0.2530 0.5000 0.8536; neighbours 6 Zn at 2.53–2.88 Å, 4 Nd at 3.08–3.19 Å
Zn ×1 at 0.7470 0.5000 0.1463; neighbours 6 Zn at 2.53–2.88 Å, 4 Nd at 3.08–3.20 Å
Zn ×1 at 0.7533 0.5000 0.6463; neighbours 6 Zn at 2.51–2.96 Å, 4 Nd at 3.06–3.17 Å
Zn ×1 at 0.2487 0.5000 0.3550; neighbours 6 Zn at 2.54–2.86 Å, 4 Nd at 3.08–3.20 Å
Zn ×1 at 0.0342 0.0000 0.5978; neighbours 8 Zn at 2.61–2.85 Å, 4 Nd at 3.14–3.57 Å
Zn ×1 at 0.9663 0.0000 0.4031; neighbours 8 Zn at 2.60–2.85 Å, 4 Nd at 3.15–3.58 Å
Zn ×1 at 0.5331 0.0000 0.9018; neighbours 8 Zn at 2.60–2.84 Å, 4 Nd at 3.13–3.61 Å
Zn ×1 at 0.4656 0.0000 0.0980; neighbours 8 Zn at 2.59–2.84 Å, 4 Nd at 3.14–3.57 Å
Zn ×1 at 0.1491 0.5000 0.5801; neighbours 6 Zn at 2.56–2.85 Å, 4 Nd at 3.08–3.33 Å
Zn ×1 at 0.8525 0.5000 0.4206; neighbours 6 Zn at 2.56–2.84 Å, 4 Nd at 3.09–3.32 Å
Zn ×1 at 0.6465 0.5000 0.9187; neighbours 6 Zn at 2.56–2.83 Å, 4 Nd at 3.10–3.32 Å
Zn ×1 at 0.3518 0.5000 0.0796; neighbours 6 Zn at 2.56–2.84 Å, 4 Nd at 3.09–3.33 Å
Zn ×1 at 0.4991 0.5000 0.9993; neighbours 8 Zn at 2.65–2.83 Å, 4 Nd at 3.41–3.42 Å
Zn ×1 at 0.0007 0.5000 0.5002; neighbours 8 Zn at 2.63–2.82 Å, 4 Nd at 3.42–3.45 Å
Zn ×1 at 0.2025 0.5000 0.9940; neighbours 6 Zn at 2.52–2.85 Å, 4 Nd at 3.12–3.27 Å
Zn ×1 at 0.7970 0.5000 0.0058; neighbours 6 Zn at 2.52–2.85 Å, 4 Nd at 3.11–3.26 Å
Zn ×1 at 0.7019 0.5000 0.5068; neighbours 6 Zn at 2.51–2.90 Å, 4 Nd at 3.10–3.25 Å
Zn ×1 at 0.2984 0.5000 0.4964; neighbours 6 Zn at 2.54–2.86 Å, 4 Nd at 3.11–3.22 Å
Zn ×1 at 0.4807 0.0000 0.6415; neighbours 3 Zn at 2.51–2.55 Å, 6 Nd at 3.23–3.29 Å
Sn ×1 at 0.5177 0.0000 0.3589; neighbours 3 Zn at 2.63–2.67 Å, 6 Nd at 3.25–3.29 Å
Sn ×1 at 0.9820 0.0000 0.8586; neighbours 3 Zn at 2.63–2.67 Å, 6 Nd at 3.26–3.29 Å
Sn ×1 at 0.0175 0.0000 0.1413; neighbours 3 Zn at 2.63–2.67 Å, 6 Nd at 3.26–3.29 Å
Volume 1166.5 Å³ per formula unit, formation energy -0.411 eV/atom